# Crystal structures (calculated, machine-learned potential, ±0.05 eV/atom)

SmPtIn
Space group Amm2 (No. 38), 6 atoms in the conventional cell
Cell: a = 3.652 Å, b = 4.378 Å, c = 8.473 Å
Sm ×2; neighbours 6 Pt at 3.07–3.60 Å, 6 In at 3.24 Å, 8 Sm at 3.65–4.77 Å
In ×2; neighbours 3 Pt at 2.68 Å, 6 Sm at 3.24 Å
Pt ×2; neighbours 3 In at 2.68 Å, 6 Sm at 3.07–3.60 Å
Volume 67.7 Å³ per formula unit, formation energy -0.893 eV/atom

NaCoH4SO6F
Space group P2_1/m (No. 11), 28 atoms in the conventional cell
Cell: a = 5.675 Å, b = 7.262 Å, c = 7.146 Å, β = 113.47 °
Na ×2; neighbours 1 F at 2.21 Å, 7 O at 2.34–3.01 Å
Co ×2; neighbours 2 F at 1.99 Å, 4 O at 2.09 Å
H ×4; neighbours 1 O at 0.97 Å
H ×4; neighbours 1 O at 0.98 Å
S ×2; neighbours 4 O at 1.45–1.50 Å
O ×4; neighbours 1 S at 1.48 Å, 1 Co at 2.11 Å, 2 Na at 2.64–3.01 Å
O ×2; neighbours 1 S at 1.50 Å
O ×2; neighbours 1 S at 1.45 Å, 1 Na at 2.34 Å
O ×4; neighbours 2 H at 0.97 Å, 1 Co at 2.09 Å, 1 Na at 2.41 Å
F ×2; neighbours 2 Co at 1.99 Å, 1 Na at 2.21 Å
Volume 135.1 Å³ per formula unit, formation energy -1.609 eV/atom

Hf2MoCu
Space group Imm2 (No. 44), 8 atoms in the conventional cell
Cell: a = 3.397 Å, b = 4.442 Å, c = 9.325 Å
Hf ×2; neighbours 4 Cu at 2.80 Å, 4 Mo at 2.93–3.18 Å, 6 Hf at 3.04–3.40 Å
Hf ×2; neighbours 4 Mo at 2.81 Å, 4 Cu at 2.86–3.24 Å, 6 Hf at 3.04–3.40 Å
Cu ×2; neighbours 4 Mo at 2.71–3.38 Å, 8 Hf at 2.80–3.24 Å
Mo ×2; neighbours 4 Cu at 2.71–3.38 Å, 8 Hf at 2.81–3.18 Å, 2 Mo at 3.40 Å
Volume 70.4 Å³ per formula unit, formation energy 0.073 eV/atom